Crystal structure (calculated, ±6 kJ/mol per atom)

### UW4C4
Space group P4/m (No. 83), 18 atoms in the conventional cell
Cell: a = 8.362 Å, c = 3.101 Å
U ×1 at 0.0000 0.0000 0.0000
U ×1 at 0.5000 0.5000 0.5000
W ×4 at 0.3848 0.1599 0.0000
W ×4 at 0.3211 0.8627 0.5000
C ×4 at 0.7780 0.9107 0.5000
C ×4 at 0.2915 0.3958 0.0000
Volume 108.4 Å³ per formula unit, formation energy -169 kJ/mol